# Crystal structure (computed, ±0.03 eV/atom)

### AlBi3Se2ClO8
Space group P1 (No. 1), 30 atoms in the conventional cell
Cell: a = 6.713 Å, b = 8.458 Å, c = 9.698 Å, α = 97.58 °, β = 91.11 °, γ = 100.82 °
Al ×1 at 0.3343 0.5462 0.5501; neighbours 5 O at 1.81–1.95 Å
Al ×1 at 0.6101 0.9288 0.9556; neighbours 5 O at 1.81–1.96 Å
Bi ×1 at 0.0412 0.7946 0.5252; neighbours 3 O at 2.21–2.92 Å, 1 Cl at 3.04 Å
Bi ×1 at 0.9354 0.7688 0.0978; neighbours 4 O at 2.04–2.48 Å, 1 Cl at 3.23 Å
Bi ×1 at 0.9701 0.2807 0.8831; neighbours 2 O at 2.17–2.74 Å
Bi ×1 at 0.0939 0.9610 0.8211; neighbours 2 O at 2.39–2.51 Å
Bi ×1 at 0.8696 0.3702 0.5932; neighbours 3 O at 2.16–2.63 Å, 1 Cl at 2.82 Å
Bi ×1 at 0.0805 0.2500 0.2701; neighbours 3 O at 2.11–2.36 Å, 2 Cl at 2.71–2.75 Å
Se ×1 at 0.5390 0.9235 0.6452; neighbours 3 O at 1.62–1.84 Å
Se ×1 at 0.4765 0.5320 0.8686; neighbours 3 O at 1.64–1.74 Å
Se ×1 at 0.4102 0.9901 0.2403; neighbours 3 O at 1.68–1.72 Å
Se ×1 at 0.6408 0.4893 0.2803; neighbours 3 O at 1.68–1.73 Å
Cl ×1 at 0.2366 0.5364 0.1802; neighbours 2 Bi at 2.71–3.23 Å
Cl ×1 at 0.8402 0.0609 0.4356; neighbours 3 Bi at 2.75–3.04 Å
O ×1 at 0.0915 0.5936 0.6406; neighbours 1 Al at 1.95 Å, 2 Bi at 2.16–2.23 Å
O ×1 at 0.5037 0.5348 0.6939; neighbours 1 Se at 1.71 Å, 1 Al at 1.81 Å
O ×1 at 0.3969 0.9596 0.0611; neighbours 1 Se at 1.72 Å, 1 Al at 1.81 Å
O ×1 at 0.3633 0.7691 0.5263; neighbours 1 Se at 1.84 Å, 1 Al at 1.90 Å, 1 Bi at 2.21 Å
O ×1 at 0.7460 0.6885 0.2628; neighbours 1 Se at 1.73 Å, 1 Bi at 2.16 Å
O ×1 at 0.8491 0.4226 0.3320; neighbours 1 Se at 1.69 Å, 2 Bi at 2.36–2.63 Å
O ×1 at 0.7586 0.0504 0.8401; neighbours 1 Al at 1.81 Å, 2 Bi at 2.17–2.51 Å
O ×1 at 0.4533 0.0815 0.6105; neighbours 1 Se at 1.62 Å
O ×1 at 0.4058 0.1895 0.2720; neighbours 1 Se at 1.68 Å, 1 Bi at 2.33 Å
O ×1 at 0.6231 0.4075 0.9058; neighbours 1 Se at 1.64 Å, 1 Bi at 2.74 Å
O ×1 at 0.1619 0.3607 0.4764; neighbours 1 Al at 1.82 Å, 2 Bi at 2.11–2.29 Å
O ×1 at 0.8058 0.9689 0.0970; neighbours 1 Al at 1.83 Å, 1 Bi at 2.04 Å
O ×1 at 0.6369 0.7147 0.9321; neighbours 1 Se at 1.74 Å, 1 Al at 1.84 Å, 1 Bi at 2.48 Å
O ×1 at 0.1580 0.9192 0.2658; neighbours 1 Se at 1.72 Å, 2 Bi at 2.27–2.92 Å
O ×1 at 0.4146 0.8788 0.7965; neighbours 1 Se at 1.75 Å, 1 Al at 1.96 Å, 1 Bi at 2.39 Å
O ×1 at 0.5529 0.5280 0.4404; neighbours 1 Se at 1.68 Å, 1 Al at 1.85 Å
Volume 267.8 Å³ per formula unit, formation energy -1.247 eV/atom